# Relaxed crystal structures (computed, from a machine-learned potential, ±1.2 kcal/mol per atom)

Mg2NiW3S8
Space group R3m (No. 160), 42 atoms in the conventional cell
Cell: a = 6.763 Å, c = 18.666 Å
Mg ×3 at 0.6667 0.3333 0.3600; neighbours 6 S at 2.48–2.64 Å
Mg ×3 at 0.3333 0.6667 0.5260; neighbours 4 S at 2.36–2.44 Å
Ni ×3 at 0.0000 0.0000 0.5200; neighbours 6 S at 2.43–2.45 Å
W ×9 at 0.7333 0.8666 0.3401; neighbours 6 S at 2.36–2.59 Å, 2 W at 2.71 Å
S ×3 at 0.6667 0.3333 0.5786; neighbours 3 W at 2.36 Å
S ×9 at 0.6752 0.8376 0.6010; neighbours 1 Ni at 2.43 Å, 2 Mg at 2.44–2.64 Å, 2 W at 2.54 Å
S ×9 at 0.8462 0.1538 0.4308; neighbours 2 W at 2.39 Å, 1 Ni at 2.45 Å, 1 Mg at 2.48 Å
S ×3 at 0.3333 0.6667 0.3993; neighbours 1 Mg at 2.36 Å, 3 W at 2.59 Å
Volume 246.5 Å³ per formula unit, formation energy -289 kcal/mol

---

K2ZnC4N4
Space group Fd-3m (No. 227), 88 atoms in the conventional cell, origin choice 2
Cell: a = 12.468 Å
K ×16 at 0.0000 0.2500 0.2500; neighbours 6 N at 2.86 Å
Zn ×8 at 0.8750 0.8750 0.3750; neighbours 4 C at 2.02 Å
C ×32 at 0.2186 0.0314 0.5314; neighbours 1 N at 1.17 Å, 1 Zn at 2.02 Å
N ×32 at 0.7275 0.0225 0.5225; neighbours 1 C at 1.17 Å, 3 K at 2.86 Å
Volume 242.3 Å³ per formula unit, formation energy -57 kcal/mol